Crystal structures (computed, machine-learned potential, ±3 kJ/mol per atom)

Rb2Fe2As2O9
Space group Pnma (No. 62), 60 atoms in the conventional cell
Cell: a = 8.527 Å, b = 5.754 Å, c = 18.449 Å
Rb ×4 at 0.8953 0.2500 0.6354; neighbours 10 O at 2.66–3.65 Å
Rb ×4 at 0.9608 0.2500 0.2323; neighbours 9 O at 2.86–3.70 Å
Fe ×4 at 0.2833 0.2500 0.0650; neighbours 6 O at 1.92–2.22 Å
Fe ×4 at 0.0000 0.5000 0.0000; neighbours 6 O at 1.92–2.03 Å
As ×4 at 0.8213 0.2500 0.8564; neighbours 4 O at 1.64–1.72 Å
As ×4 at 0.6760 0.2500 0.0556; neighbours 4 O at 1.65–1.71 Å
O ×4 at 0.0575 0.2500 0.0633; neighbours 3 Fe at 1.92 Å, 1 Rb at 3.22 Å
O ×4 at 0.9600 0.2500 0.9242; neighbours 1 As at 1.72 Å, 2 Fe at 2.03 Å
O ×8 at 0.7669 0.4909 0.0214; neighbours 1 As at 1.71 Å, 2 Fe at 2.03–2.22 Å, 1 Rb at 2.93 Å
O ×4 at 0.4914 0.2500 0.0250; neighbours 1 As at 1.67 Å, 1 Fe at 1.92 Å, 3 Rb at 3.07–3.65 Å
O ×8 at 0.7042 0.4882 0.8655; neighbours 1 As at 1.70 Å, 1 Fe at 1.98 Å, 3 Rb at 2.97–3.70 Å
O ×4 at 0.6836 0.2500 0.1451; neighbours 1 As at 1.65 Å, 4 Rb at 2.86–2.96 Å
O ×4 at 0.9169 0.2500 0.7792; neighbours 1 As at 1.64 Å, 3 Rb at 2.66–3.07 Å
Volume 226.3 Å³ per formula unit, formation energy -2603 kJ/mol

Fe2AsSO9
Space group P1 (No. 1), 13 atoms in the conventional cell
Cell: a = 4.979 Å, b = 5.049 Å, c = 7.386 Å, α = 72.47 °, β = 72.53 °, γ = 85.60 °
Fe ×1 at 0.9397 0.4817 0.5429; neighbours 5 O at 1.78–2.04 Å
Fe ×1 at 0.5173 0.0618 0.9587; neighbours 5 O at 1.73–2.04 Å
As ×1 at 0.8687 0.1309 0.2516; neighbours 4 O at 1.66–1.70 Å
S ×1 at 0.1463 0.8630 0.7491; neighbours 4 O at 1.47–1.49 Å
O ×1 at 0.5795 0.1237 0.1764; neighbours 1 As at 1.70 Å, 1 Fe at 1.84 Å
O ×1 at 0.3790 0.8255 0.8416; neighbours 1 S at 1.49 Å, 1 Fe at 1.94 Å
O ×1 at 0.1409 0.1495 0.0494; neighbours 1 As at 1.67 Å, 1 Fe at 1.86 Å
O ×1 at 0.8709 0.8304 0.9012; neighbours 1 S at 1.47 Å, 1 Fe at 2.04 Å
O ×1 at 0.8725 0.4174 0.3199; neighbours 1 As at 1.67 Å, 1 Fe at 1.90 Å
O ×1 at 0.1871 0.6379 0.6563; neighbours 1 S at 1.47 Å, 1 Fe at 2.00 Å
O ×1 at 0.8437 0.8581 0.4492; neighbours 1 As at 1.66 Å, 1 Fe at 1.89 Å
O ×1 at 0.1774 0.1376 0.6006; neighbours 1 S at 1.47 Å, 1 Fe at 2.04 Å
O ×1 at 0.6508 0.3467 0.7570; neighbours 2 Fe at 1.73–1.78 Å
Volume 168.9 Å³ per formula unit, formation energy -1709 kJ/mol

Fe2AsSO14
Space group P-1 (No. 2), 72 atoms in the conventional cell
Cell: a = 5.962 Å, b = 8.287 Å, c = 22.943 Å, α = 86.09 °, β = 87.13 °, γ = 85.24 °
Fe ×2 at 0.2221 0.5686 0.4199; neighbours 4 O at 1.83–1.89 Å
Fe ×2 at 0.6881 0.0361 0.0825; neighbours 4 O at 1.85–1.89 Å
Fe ×2 at 0.3438 0.8680 0.4816; neighbours 5 O at 1.62–2.06 Å
Fe ×2 at 0.8350 0.3629 0.0208; neighbours 5 O at 1.61–2.08 Å
As ×2 at 0.1441 0.2431 0.4978; neighbours 4 O at 1.67–1.72 Å
As ×2 at 0.6458 0.7436 1.0000; neighbours 4 O at 1.67–1.72 Å
S ×2 at 0.1505 0.6944 0.2915; neighbours 4 O at 1.42–1.54 Å
S ×2 at 0.6438 0.1610 0.2030; neighbours 4 O at 1.42–1.55 Å
O ×2 at 0.3408 0.0889 0.5177; neighbours 1 As at 1.72 Å, 2 Fe at 1.94–2.06 Å
O ×2 at 0.8474 0.5944 0.9807; neighbours 1 As at 1.72 Å, 2 Fe at 1.95–2.08 Å
O ×2 at 0.9189 0.1560 0.4758; neighbours 1 As at 1.69 Å, 1 Fe at 1.82 Å
O ×2 at 0.4122 0.6492 0.0213; neighbours 1 As at 1.69 Å, 1 Fe at 1.81 Å
O ×2 at 0.2564 0.3446 0.4398; neighbours 1 As at 1.67 Å, 1 Fe at 1.88 Å
O ×2 at 0.7367 0.8237 0.0583; neighbours 1 As at 1.67 Å, 1 Fe at 1.88 Å
O ×2 at 0.0717 0.3593 0.5533; neighbours 1 As at 1.67 Å, 1 Fe at 1.89 Å
O ×2 at 0.5952 0.8817 0.9449; neighbours 1 As at 1.67 Å, 1 Fe at 1.89 Å
O ×2 at 0.3251 0.6736 0.6572; neighbours 1 O at 1.21 Å
O ×2 at 0.8645 0.2986 0.8662; neighbours 1 O at 1.21 Å
O ×2 at 0.2603 0.9458 0.4191; neighbours 1 Fe at 1.62 Å
O ×2 at 0.7348 0.4306 0.0818; neighbours 1 Fe at 1.61 Å
O ×2 at 0.2723 0.5770 0.6243; neighbours 1 O at 1.21 Å
O ×2 at 0.8163 0.1606 0.8766; neighbours 1 O at 1.21 Å
O ×2 at 0.4032 0.6688 0.4693; neighbours 2 Fe at 1.70–1.88 Å
O ×2 at 0.8871 0.1603 0.0360; neighbours 2 Fe at 1.70–1.88 Å
O ×2 at 0.5203 0.5866 0.2223; neighbours 1 O at 1.18 Å
O ×2 at 0.0713 0.1396 0.2458; neighbours 1 O at 1.18 Å
O ×2 at 0.6412 0.6326 0.1834; neighbours 1 O at 1.18 Å
O ×2 at 0.1128 0.2019 0.2882; neighbours 1 O at 1.18 Å
O ×2 at 0.2788 0.5977 0.3410; neighbours 1 S at 1.54 Å, 1 Fe at 1.83 Å
O ×2 at 0.7250 0.0257 0.1621; neighbours 1 S at 1.54 Å, 1 Fe at 1.85 Å
O ×2 at 0.5949 0.0879 0.2594; neighbours 1 S at 1.42 Å
O ×2 at 0.0376 0.5830 0.2613; neighbours 1 S at 1.42 Å
O ×2 at 0.0272 0.8339 0.3137; neighbours 1 S at 1.43 Å
O ×2 at 0.4752 0.2676 0.1745; neighbours 1 S at 1.43 Å
O ×2 at 0.6571 0.2353 0.7472; neighbours 1 S at 1.54 Å
O ×2 at 0.1522 0.7342 0.7968; neighbours 1 S at 1.55 Å
Volume 281.4 Å³ per formula unit, formation energy -1485 kJ/mol